## Relaxed crystal structures (calculated, from a machine-learned potential, ±0.03 eV per atom)

### ZnSc2S4
Space group Fd-3m (No. 227), 56 atoms in the conventional cell, origin choice 2
Cell: a = 10.461 Å
Sc ×16 at 0.5000 0.2500 0.7500; neighbours 6 S at 2.56 Å
Zn ×8 at 0.6250 0.6250 0.6250; neighbours 4 S at 2.36 Å
S ×32 at 0.2551 0.4949 0.9949; neighbours 1 Zn at 2.36 Å, 3 Sc at 2.56 Å
Volume 143.1 Å³ per formula unit, formation energy -13.20 eV per formula unit
Same arrangement of atoms: In2FeS4, Sc2MnS4, ZnV2O4, MgCu2O4

### SeS
Space group Fm-3m (No. 225), 8 atoms in the conventional cell
Cell: a = 5.359 Å
Se ×4 at 0.5000 0.5000 0.5000; neighbours 6 S at 2.68 Å
S ×4 at 0.0000 0.5000 0.5000; neighbours 6 Se at 2.68 Å
Volume 38.5 Å³ per formula unit, formation energy 0.87 eV per formula unit
Same arrangement of atoms: PtN, AuN, HgTe, NaBr